Relaxed crystal structures (computed, ±0.05 eV/atom)

La3Pb
Space group Pm-3m (No. 221), 4 atoms in the conventional cell
Cell: a = 5.018 Å
La ×3 at 0.5000 0.5000 0.0000; neighbours 14 La at 3.55–5.02 Å, 4 Pb at 3.55 Å
Pb ×1 at 0.0000 0.0000 0.0000; neighbours 12 La at 3.55 Å
Volume 126.4 Å³ per formula unit, formation energy -0.476 eV/atom
Same arrangement of atoms: Zr3Ga, Ac3Sn, PmTh3, Pm3Ge

---

CaGa4W2O12
Space group P-4 (No. 81), 19 atoms in the conventional cell
Cell: a = 4.760 Å, c = 8.973 Å
Ca ×1 at 0.0000 0.0000 0.0000; neighbours 8 O at 2.07–2.71 Å
Ga ×2 at 0.5000 0.0000 0.0995; neighbours 6 O at 1.90–2.11 Å
Ga ×2 at 0.5000 0.0000 0.4163; neighbours 6 O at 1.97–2.07 Å
W ×2 at 0.5000 0.0000 0.7408; neighbours 6 O at 1.93–2.01 Å
O ×4 at 0.6617 0.2155 0.9120; neighbours 1 W at 2.00 Å, 1 Ca at 2.07 Å, 2 Ga at 2.11 Å
O ×4 at 0.6870 0.1979 0.5822; neighbours 1 W at 1.93 Å, 2 Ga at 1.97–2.07 Å
O ×4 at 0.7248 0.1802 0.2461; neighbours 2 Ga at 1.90–2.05 Å, 1 W at 2.01 Å, 1 Ca at 2.71 Å
Volume 203.3 Å³ per formula unit, formation energy -1.990 eV/atom

---

CrP2O7
Space group P2_1/c (No. 14), 40 atoms in the conventional cell
Cell: a = 4.953 Å, b = 8.035 Å, c = 12.817 Å, β = 100.29 °
Cr ×4 at 0.8259 0.6638 0.1216; neighbours 6 O at 1.84–1.97 Å
P ×4 at 0.9358 0.0518 0.2029; neighbours 4 O at 1.48–1.57 Å
P ×4 at 0.2566 0.7042 0.9696; neighbours 4 O at 1.50–1.58 Å
O ×4 at 0.9720 0.8000 0.4977; neighbours 1 P at 1.52 Å, 1 Cr at 1.88 Å
O ×4 at 0.2593 0.8429 0.8821; neighbours 2 P at 1.57 Å
O ×4 at 0.0221 0.3869 0.3437; neighbours 1 P at 1.48 Å, 1 Cr at 1.96 Å
O ×4 at 0.7887 0.6504 0.2623; neighbours 1 P at 1.57 Å, 1 Cr at 1.85 Å
O ×4 at 0.5211 0.2565 0.4406; neighbours 1 P at 1.50 Å, 1 Cr at 1.91 Å
O ×4 at 0.3194 0.5432 0.9163; neighbours 1 P at 1.52 Å, 1 Cr at 1.84 Å
O ×4 at 0.1685 0.9427 0.6925; neighbours 1 P at 1.52 Å, 1 Cr at 1.97 Å
Volume 125.5 Å³ per formula unit, formation energy -2.222 eV/atom

---

CaCr2O4
Space group Cm (No. 8), 112 atoms in the conventional cell
Cell: a = 10.870 Å, b = 6.065 Å, c = 20.412 Å, β = 103.20 °
Ca ×2 at 0.6598 0.0000 0.9715; neighbours 4 O at 2.14–2.23 Å
Ca ×2 at 0.6256 0.5000 0.8747; neighbours 6 O at 2.22–2.27 Å
Ca ×2 at 0.4082 0.5000 0.7145; neighbours 4 O at 2.13–2.22 Å
Ca ×2 at 0.3748 0.0000 0.6256; neighbours 6 O at 2.20–2.29 Å
Ca ×2 at 0.6237 0.0000 0.3754; neighbours 6 O at 2.24–2.29 Å
Ca ×2 at 0.5027 0.0000 0.5032; neighbours 6 O at 2.24–2.31 Å
Ca ×2 at 0.3745 0.5000 0.1254; neighbours 6 O at 2.22–2.28 Å
Ca ×2 at 0.2445 0.5000 0.2481; neighbours 6 O at 2.24–2.31 Å
Cr ×4 at 0.8784 0.7550 0.8741; neighbours 6 O at 1.92–2.11 Å
Cr ×2 at 0.7532 0.5000 0.7492; neighbours 6 O at 1.91–2.08 Å
Cr ×2 at 0.6486 0.5000 0.4669; neighbours 4 O at 1.85–2.11 Å
Cr ×4 at 0.6303 0.2574 0.6264; neighbours 6 O at 1.91–2.09 Å
Cr ×2 at 0.6143 0.0000 0.7776; neighbours 4 O at 1.85–2.37 Å
Cr ×2 at 0.3975 0.0000 0.2179; neighbours 4 O at 1.85–2.02 Å
Cr ×4 at 0.3738 0.7502 0.3754; neighbours 6 O at 2.01–2.06 Å
Cr ×2 at 0.3501 0.5000 0.5326; neighbours 4 O at 1.85–2.05 Å
Cr ×4 at 0.1209 0.7556 0.1247; neighbours 6 O at 1.94–2.12 Å
Cr ×2 at 0.5990 0.5000 0.2834; neighbours 4 O at 1.85–2.12 Å
Cr ×2 at 0.4985 0.5000 0.9961; neighbours 6 O at 1.93–2.06 Å
Cr ×2 at 0.3687 0.0000 0.0274; neighbours 4 O at 1.85–2.53 Å
O ×4 at 0.5389 0.7243 0.9374; neighbours 2 Cr at 1.92 Å, 2 Ca at 2.14–2.22 Å
O ×2 at 0.4221 0.5000 0.8229; neighbours 2 Cr at 1.94 Å, 2 Ca at 2.18–2.22 Å
O ×2 at 0.8322 0.0000 0.9294; neighbours 3 Cr at 2.00 Å, 1 Ca at 2.23 Å
O ×2 at 0.4253 0.0000 0.8171; neighbours 4 Cr at 2.06–2.37 Å
O ×4 at 0.7900 0.7182 0.6891; neighbours 2 Cr at 1.91 Å, 2 Ca at 2.13–2.20 Å
O ×4 at 0.7010 0.7442 0.8089; neighbours 3 Cr at 1.85–2.08 Å, 1 Ca at 2.27 Å
O ×2 at 0.6705 0.5000 0.5640; neighbours 3 Cr at 1.94–2.06 Å, 1 Ca at 2.29 Å
O ×2 at 0.8294 0.5000 0.9338; neighbours 3 Cr at 1.86–2.11 Å, 1 Ca at 2.27 Å
O ×2 at 0.5898 0.5000 0.6820; neighbours 3 Cr at 1.97 Å, 1 Ca at 2.22 Å
O ×4 at 0.5496 0.2589 0.4346; neighbours 2 Cr at 1.85–2.01 Å, 2 Ca at 2.24 Å
O ×2 at 0.6988 0.0000 0.5770; neighbours 3 Cr at 2.05–2.09 Å, 1 Ca at 2.31 Å
O ×4 at 0.4500 0.2651 0.5698; neighbours 2 Cr at 1.85–2.04 Å, 2 Ca at 2.23–2.26 Å
O ×2 at 0.4171 0.0000 0.3168; neighbours 3 Cr at 1.98–2.05 Å, 1 Ca at 2.29 Å
O ×2 at 0.5825 0.0000 0.6831; neighbours 3 Cr at 1.88–2.08 Å, 1 Ca at 2.29 Å
O ×2 at 0.3133 0.0000 0.4283; neighbours 3 Cr at 2.05–2.11 Å, 1 Ca at 2.27 Å
O ×2 at 0.4345 0.5000 0.3227; neighbours 3 Cr at 2.05–2.12 Å, 1 Ca at 2.27 Å
O ×4 at 0.2969 0.7646 0.1820; neighbours 2 Cr at 1.85–2.00 Å, 2 Ca at 2.25 Å
O ×4 at 0.1977 0.7596 0.3166; neighbours 2 Cr at 1.85–2.01 Å, 2 Ca at 2.24 Å
O ×2 at 0.1691 0.5000 0.0792; neighbours 2 Cr at 1.94 Å, 2 Ca at 2.18–2.22 Å
O ×2 at 0.3303 0.5000 0.4343; neighbours 3 Cr at 1.97–2.06 Å, 1 Ca at 2.29 Å
O ×2 at 0.5479 0.0000 0.1755; neighbours 3 Cr at 2.02–2.12 Å, 1 Ca at 2.31 Å
O ×2 at 0.1637 0.0000 0.0662; neighbours 4 Cr at 2.02–2.53 Å
O ×4 at 0.4487 0.7374 0.0571; neighbours 3 Cr at 1.85–2.06 Å, 1 Ca at 2.28 Å
O ×2 at 0.5764 0.5000 0.1859; neighbours 3 Cr at 1.95–2.07 Å, 1 Ca at 2.26 Å
Volume 81.9 Å³ per formula unit, formation energy -2.423 eV/atom

---

LiFe4B4O12
Space group P1 (No. 1), 42 atoms in the conventional cell
Cell: a = 5.146 Å, b = 8.943 Å, c = 9.858 Å, α = 90.58 °, β = 90.48 °, γ = 90.74 °
Li ×1 at 0.3220 0.6711 0.1330; neighbours 5 O at 1.95–2.45 Å
Li ×1 at 0.6561 0.3248 0.3530; neighbours 4 O at 1.88–2.08 Å
Fe ×1 at 0.1471 0.1525 0.3718; neighbours 5 O at 1.89–2.13 Å
Fe ×1 at 0.1709 0.5038 0.8680; neighbours 5 O at 1.86–2.07 Å
Fe ×1 at 0.3180 0.0113 0.1213; neighbours 5 O at 1.90–2.01 Å
Fe ×1 at 0.3421 0.3352 0.6217; neighbours 5 O at 1.85–2.06 Å
Fe ×1 at 0.6777 0.6656 0.3696; neighbours 5 O at 1.88–2.03 Å
Fe ×1 at 0.6791 0.0034 0.8738; neighbours 5 O at 1.84–2.03 Å
Fe ×1 at 0.8386 0.8404 0.6250; neighbours 5 O at 1.83–2.06 Å
Fe ×1 at 0.8132 0.4862 0.1126; neighbours 5 O at 1.89–2.27 Å
B ×1 at 0.1731 0.4935 0.3667; neighbours 3 O at 1.36–1.39 Å
B ×1 at 0.1766 0.1751 0.8711; neighbours 3 O at 1.34–1.39 Å
B ×1 at 0.3417 0.0011 0.6254; neighbours 3 O at 1.34–1.39 Å
B ×1 at 0.3143 0.3317 0.1291; neighbours 3 O at 1.34–1.40 Å
B ×1 at 0.6474 0.0018 0.3733; neighbours 3 O at 1.34–1.39 Å
B ×1 at 0.6669 0.6703 0.8730; neighbours 3 O at 1.35–1.39 Å
B ×1 at 0.8456 0.5025 0.6157; neighbours 3 O at 1.34–1.39 Å
B ×1 at 0.8288 0.8316 0.1196; neighbours 3 O at 1.35–1.39 Å
O ×1 at 0.1010 0.4997 0.6627; neighbours 1 B at 1.39 Å, 2 Fe at 1.98–2.05 Å
O ×1 at 0.0915 0.8417 0.1184; neighbours 1 B at 1.35 Å, 1 Fe at 1.90 Å, 1 Li at 1.95 Å
O ×1 at 0.1687 0.2057 0.1625; neighbours 1 B at 1.39 Å, 2 Fe at 1.95–2.13 Å
O ×1 at 0.2530 0.1339 0.5732; neighbours 1 B at 1.38 Å, 2 Fe at 1.91–2.06 Å
O ×1 at 0.1886 0.8788 0.6288; neighbours 1 B at 1.34 Å, 1 Fe at 1.83 Å
O ×1 at 0.1915 0.4547 0.0722; neighbours 1 B at 1.40 Å, 2 Fe at 2.01–2.07 Å, 1 Li at 2.12 Å
O ×1 at 0.3277 0.6128 0.3379; neighbours 1 B at 1.36 Å, 1 Fe at 1.88 Å, 1 Li at 2.09 Å
O ×1 at 0.3363 0.0662 0.9242; neighbours 1 B at 1.39 Å, 2 Fe at 1.93–2.01 Å
O ×1 at 0.2785 0.3634 0.4175; neighbours 1 B at 1.39 Å, 2 Fe at 2.04–2.06 Å, 1 Li at 2.08 Å
O ×1 at 0.2974 0.3043 0.8229; neighbours 1 B at 1.39 Å, 2 Fe at 1.96–2.02 Å
O ×1 at 0.4065 0.6613 0.8891; neighbours 1 B at 1.35 Å, 1 Fe at 1.86 Å, 1 Li at 2.45 Å
O ×1 at 0.4001 0.9969 0.3177; neighbours 1 B at 1.38 Å, 2 Fe at 1.98 Å
O ×1 at 0.5973 0.9991 0.6723; neighbours 1 B at 1.39 Å, 2 Fe at 1.95–2.03 Å
O ×1 at 0.5697 0.3357 0.1583; neighbours 1 B at 1.34 Å, 1 Fe at 1.89 Å, 1 Li at 1.97 Å
O ×1 at 0.7054 0.7036 0.1679; neighbours 1 B at 1.39 Å, 1 Li at 2.02 Å, 2 Fe at 2.03–2.10 Å
O ×1 at 0.7496 0.6381 0.5693; neighbours 1 B at 1.39 Å, 2 Fe at 1.93–2.02 Å
O ×1 at 0.6938 0.3793 0.6104; neighbours 1 B at 1.34 Å, 1 Fe at 1.85 Å
O ×1 at 0.6733 0.9447 0.0717; neighbours 1 B at 1.38 Å, 2 Fe at 1.99–2.03 Å
O ×1 at 0.8207 0.5518 0.9102; neighbours 1 B at 1.38 Å, 2 Fe at 1.91–2.09 Å
O ×1 at 0.7823 0.1312 0.3809; neighbours 1 B at 1.34 Å, 1 Li at 1.88 Å, 1 Fe at 1.89 Å
O ×1 at 0.7508 0.8701 0.4229; neighbours 1 B at 1.39 Å, 2 Fe at 1.93–2.06 Å
O ×1 at 0.7881 0.7987 0.8256; neighbours 1 B at 1.39 Å, 2 Fe at 1.98–2.03 Å
O ×1 at 0.9186 0.1570 0.8682; neighbours 1 B at 1.34 Å, 1 Fe at 1.84 Å
O ×1 at 0.9089 0.4956 0.3377; neighbours 1 B at 1.39 Å, 2 Fe at 1.97–2.27 Å, 1 Li at 2.00 Å
Volume 226.8 Å³ per formula unit, formation energy -2.141 eV/atom

---

CuCrTiS4
Space group Ima2 (No. 46), 28 atoms in the conventional cell
Cell: a = 7.076 Å, b = 9.866 Å, c = 6.962 Å
Ti ×4 at 0.2500 0.2453 0.9871; neighbours 6 S at 2.37–2.50 Å
Cr ×4 at 0.5000 0.5000 0.2536; neighbours 6 S at 2.40 Å
Cu ×4 at 0.7500 0.1240 0.2577; neighbours 4 S at 2.25 Å
S ×4 at 0.2500 0.0042 0.9884; neighbours 1 Cu at 2.26 Å, 1 Ti at 2.38 Å, 2 Cr at 2.41 Å
S ×8 at 0.5105 0.7438 0.2499; neighbours 1 Cu at 2.26 Å, 2 Ti at 2.37–2.50 Å, 1 Cr at 2.41 Å
S ×4 at 0.2500 0.0075 0.5218; neighbours 1 Cu at 2.25 Å, 2 Cr at 2.40 Å, 1 Ti at 2.45 Å
Volume 121.5 Å³ per formula unit, formation energy -1.079 eV/atom

---

EuPt2Ge2
Space group P2_1/c (No. 14), 20 atoms in the conventional cell
Cell: a = 9.641 Å, b = 4.440 Å, c = 8.806 Å, β = 91.27 °
Eu ×4 at 0.7437 0.2403 0.6297; neighbours 9 Pt at 3.13–3.55 Å, 9 Ge at 3.14–3.62 Å, 4 Eu at 4.40–4.44 Å
Ge ×4 at 0.5004 0.2644 0.3738; neighbours 4 Pt at 2.51–2.53 Å, 4 Eu at 3.22–3.25 Å
Ge ×4 at 0.1167 0.3156 0.1078; neighbours 5 Pt at 2.46–2.55 Å, 5 Eu at 3.14–3.62 Å
Pt ×4 at 0.0002 0.8272 0.1413; neighbours 4 Ge at 2.46–2.55 Å, 3 Pt at 2.92 Å, 4 Eu at 3.13–3.53 Å
Pt ×4 at 0.6250 0.7631 0.3790; neighbours 5 Ge at 2.50–2.53 Å, 5 Eu at 3.25–3.55 Å
Volume 94.2 Å³ per formula unit, formation energy -0.840 eV/atom

---

BaHfS3
Space group Pnma (No. 62), 20 atoms in the conventional cell
Cell: a = 7.026 Å, b = 9.903 Å, c = 6.946 Å
Ba ×4 at 0.0472 0.2500 0.9897; neighbours 10 S at 3.13–3.90 Å
Hf ×4 at 0.0000 0.0000 0.5000; neighbours 6 S at 2.51 Å
S ×4 at 0.9964 0.2500 0.4376; neighbours 2 Hf at 2.51 Å, 4 Ba at 3.13–3.90 Å
S ×8 at 0.2103 0.9675 0.2103; neighbours 2 Hf at 2.52 Å, 3 Ba at 3.14–3.39 Å
Volume 120.8 Å³ per formula unit, formation energy -2.137 eV/atom

* * *

Crystal structures of PbLaAlTiO6 (±1.5 kcal/mol)

A) Pmma, 113.6 Å³ per formula unit, relative energy 0.0 kcal/mol
   La: 12 O at 2.60–2.71 Å
   Ti: 6 O at 1.93–1.97 Å
   Al: 6 O at 1.89–1.92 Å
   Pb: 12 O at 2.66–2.99 Å
   O: 0 to 2 Ti at 1.93–1.97 Å, 0 to 4 Pb at 2.66–2.99 Å, 0 to 2 Al at 1.89–1.92 Å, 0 to 4 La at 2.60–2.71 Å
B) F-43m, 113.2 Å³ per formula unit, relative energy 2.2 kcal/mol
   La: 12 O at 2.71 Å
   Ti: 6 O at 1.94 Å
   Al: 6 O at 1.90 Å
   Pb: 12 O at 2.71 Å
   O: 1 Al at 1.90 Å, 1 Ti at 1.94 Å, 2 La at 2.71 Å, 2 Pb at 2.71 Å

* * *

Crystal structures of MgPb (±7 meV/atom)

a) Pmma, 50.0 Å³ per formula unit, energy above the lowest 7 meV/atom
   Mg: 8 Pb at 3.20 Å, 2 Mg at 3.44 Å
   Pb: 8 Mg at 3.20 Å, 2 Pb at 3.44 Å
b) C2/m, 50.0 Å³ per formula unit, energy above the lowest 0 meV/atom
   Mg: 7 Pb at 3.08–3.25 Å, 4 Mg at 3.48–3.51 Å
   Pb: 7 Mg at 3.08–3.25 Å, 5 Pb at 3.40–3.62 Å

* * *

Crystal structures of LiMgPb2

a) Fm-3m, 94.0 Å³ per formula unit, energy above the lowest 0 meV/atom; a = 7.217 Å
   Li (0.000, 0.000, 0.000): 8 Pb at 3.12 Å
   Mg (0.000, 0.000, 0.500): 8 Pb at 3.12 Å
   Pb (0.250, 0.750, 0.250): 4 Mg at 3.12 Å, 4 Li at 3.12 Å, 6 Pb at 3.61 Å

b) Cm, 94.0 Å³ per formula unit, energy above the lowest 0 meV/atom; a = 7.198 Å, b = 7.212 Å, c = 5.100 Å, β = 134.8 °
   Li (0.999, 0.000, 0.999): 8 Pb at 3.12 Å
   Mg (0.500, 0.000, 0.001): 8 Pb at 3.12 Å
   Pb (0.500, 0.251, 0.500): 4 Li at 3.12 Å, 4 Mg at 3.12 Å, 6 Pb at 3.60–3.62 Å

* * *

Crystal structures of MgPb2 (±1.9 kJ/mol)

A) P-6m2, 80.8 Å³ per formula unit, energy above the lowest 5.6 kJ/mol
   Mg: 6 Pb at 3.16 Å, 6 Mg at 3.47 Å
   Pb: 3 Mg at 3.17 Å, 9 Pb at 3.47–3.49 Å
   Pb: 12 Pb at 3.47–3.49 Å
   Pb: 6 Mg at 3.16 Å, 6 Pb at 3.47 Å
B) I4/mmm, 80.1 Å³ per formula unit, energy above the lowest 0.0 kJ/mol
   Mg: 8 Pb at 3.21 Å, 4 Mg at 3.42 Å
   Pb: 4 Mg at 3.21 Å, 8 Pb at 3.42–3.58 Å
C) P6_3/mmc, 81.5 Å³ per formula unit, energy above the lowest 8.5 kJ/mol
   Mg: 6 Pb at 3.20 Å, 6 Mg at 3.43 Å
   Pb: 3 Mg at 3.20 Å, 9 Pb at 3.43–3.57 Å
D) C2/m, 80.7 Å³ per formula unit, energy above the lowest 5.5 kJ/mol
   Mg: 7 Pb at 3.18–3.30 Å, 4 Mg at 3.36–3.45 Å
   Pb: 4 Mg at 3.24–3.30 Å, 8 Pb at 3.37–3.53 Å
   Pb: 3 Mg at 3.18 Å, 8 Pb at 3.38–3.47 Å

* * *

Crystal structures of Mg2Pb (±7 meV/atom)

A) Fm-3m, 77.6 Å³ per formula unit, energy above the lowest 0 meV/atom; a = 6.770 Å
   Mg (0.750, 0.750, 0.750): 4 Pb at 2.93 Å, 6 Mg at 3.39 Å
   Pb (0.500, 0.000, 0.500): 8 Mg at 2.93 Å

B) Pnma, 72.4 Å³ per formula unit, energy above the lowest 41 meV/atom; a = 7.547 Å, b = 4.473 Å, c = 8.578 Å
   Mg (0.039, 0.250, 0.331): 5 Pb at 3.00–3.26 Å, 5 Mg at 3.39–3.50 Å
   Mg (0.133, 0.250, 0.944): 4 Pb at 2.82–2.99 Å, 7 Mg at 3.16–3.50 Å
   Pb (0.246, 0.250, 0.630): 9 Mg at 2.82–3.26 Å